Relaxed crystal structures (computed, machine-learned potential, ±5 kJ/mol per atom)

Sr2HgIn
Space group Fm-3m (No. 225), 16 atoms in the conventional cell
Cell: a = 7.977 Å
Sr ×8 at 0.2500 0.2500 0.2500; neighbours 4 Hg at 3.45 Å, 4 In at 3.45 Å, 6 Sr at 3.99 Å
In ×4 at 0.5000 0.0000 0.0000; neighbours 8 Sr at 3.45 Å
Hg ×4 at 0.0000 0.0000 0.0000; neighbours 8 Sr at 3.45 Å
Volume 126.9 Å³ per formula unit, formation energy -203 kJ/mol

Na2Co3O6
Space group R-3c (No. 167), 264 atoms in the conventional cell
Cell: a = 9.741 Å, c = 32.518 Å
Na ×12 at 0.0000 0.0000 0.9157; neighbours 6 O at 2.37–2.39 Å
Na ×18 at 0.3004 0.3333 0.0833; neighbours 6 O at 2.28–2.53 Å
Na ×18 at 0.8575 0.3333 0.0833; neighbours 6 O at 2.25–2.42 Å
Co ×6 at 0.0000 0.0000 0.0000; neighbours 6 O at 1.89 Å
Co ×12 at 0.6667 0.3333 0.0025; neighbours 6 O at 1.89–1.92 Å
Co ×18 at 0.5000 0.0000 0.0000; neighbours 6 O at 1.88–1.92 Å
Co ×36 at 0.1674 0.8348 0.9995; neighbours 6 O at 1.87–1.92 Å
O ×36 at 0.1668 0.0019 0.9698; neighbours 3 Co at 1.89 Å, 2 Na at 2.28–2.39 Å
O ×36 at 0.6678 0.0011 0.9710; neighbours 3 Co at 1.87–1.88 Å, 1 Na at 2.25 Å
O ×36 at 0.3343 0.8368 0.9675; neighbours 3 Co at 1.92 Å, 3 Na at 2.41–2.53 Å
O ×36 at 0.6677 0.4977 0.9713; neighbours 3 Co at 1.89 Å, 2 Na at 2.34–2.37 Å
Volume 111.3 Å³ per formula unit, formation energy -1585 kJ/mol

CaMg
Space group P3m1 (No. 156), 6 atoms in the conventional cell
Cell: a = 3.721 Å, c = 16.647 Å
Ca ×1 at 0.3333 0.6667 0.8433; neighbours 3 Mg at 3.50 Å, 9 Ca at 3.72–3.90 Å
Ca ×1 at 0.0000 0.0000 0.6475; neighbours 3 Mg at 3.48 Å, 9 Ca at 3.72–3.90 Å
Ca ×1 at 0.3333 0.6667 0.1760; neighbours 6 Mg at 3.49–3.51 Å, 6 Ca at 3.72 Å
Mg ×1 at 0.0000 0.0000 0.0092; neighbours 6 Ca at 3.50 Å
Mg ×1 at 0.3333 0.6667 0.4831; neighbours 3 Mg at 3.20 Å, 3 Ca at 3.48 Å
Mg ×1 at 0.0000 0.0000 0.3409; neighbours 3 Mg at 3.20 Å, 3 Ca at 3.49 Å
Volume 66.6 Å³ per formula unit, formation energy 16 kJ/mol

Pd2MnN2
Space group C2/m (No. 12), 10 atoms in the conventional cell
Cell: a = 5.184 Å, b = 2.802 Å, c = 7.731 Å, β = 104.21 °
Mn ×2 at 0.0000 0.0000 0.0000; neighbours 6 N at 1.98–2.00 Å, 2 Mn at 2.80 Å
Pd ×4 at 0.7400 0.0000 0.6482; neighbours 2 N at 2.11 Å
N ×4 at 0.2326 0.5000 0.1433; neighbours 3 Mn at 1.98–2.00 Å, 2 Pd at 2.11 Å
Volume 54.4 Å³ per formula unit, formation energy 138 kJ/mol